Crystal structures (computed, machine-learned potential, ±0.07 eV/atom)

Na5Mg2Ge2P5SO24
Space group P1 (No. 1), 117 atoms in the conventional cell
Cell: a = 8.514 Å, b = 8.534 Å, c = 21.172 Å, α = 90.47 °, β = 90.49 °, γ = 119.83 °
Na: neighbours 6 to 9 O at 2.23–3.03 Å
Mg: neighbours 6 O at 1.91–2.18 Å
Ge: neighbours 6 O at 1.79–2.21 Å
P: neighbours 4 O at 1.47–1.60 Å
S: neighbours 4 O at 1.43–1.52 Å
O: neighbours 0 to 1 S at 1.43–1.52 Å, 0 to 1 Mg at 1.91–2.18 Å, 0 to 3 Na at 2.23–3.03 Å, 0 to 1 P at 1.47–1.60 Å, 0 to 1 Ge at 1.79–2.21 Å
Volume 444.7 Å³ per formula unit, formation energy -2.431 eV/atom

URh2Ge2
Space group Amm2 (No. 38), 20 atoms in the conventional cell
Cell: a = 4.099 Å, b = 4.120 Å, c = 20.852 Å
U ×2; neighbours 9 Ge at 3.14–3.82 Å, 6 Rh at 3.25–3.31 Å, 4 U at 4.10–4.12 Å
U ×2; neighbours 9 Rh at 2.76–3.44 Å, 5 Ge at 2.88–3.26 Å, 4 U at 4.10–4.12 Å
Ge ×2; neighbours 4 Rh at 2.51–2.77 Å, 1 Ge at 2.75 Å, 2 U at 2.88 Å
Ge ×2; neighbours 4 Rh at 2.42–2.87 Å, 3 U at 2.98–3.82 Å
Ge ×2; neighbours 1 Ge at 2.40 Å, 4 Rh at 2.45–2.48 Å, 5 U at 3.14–3.26 Å
Ge ×2; neighbours 2 Ge at 2.40–2.75 Å, 2 Rh at 2.45 Å, 4 U at 3.15 Å
Rh ×2; neighbours 4 Ge at 2.77–2.87 Å, 4 Rh at 2.88–2.92 Å, 4 U at 2.91 Å
Rh ×2; neighbours 6 Ge at 2.42–2.51 Å, 3 U at 3.26–3.44 Å
Rh ×2; neighbours 2 Ge at 2.48 Å, 4 U at 2.76–3.31 Å, 6 Rh at 2.88–2.91 Å
Rh ×2; neighbours 2 Ge at 2.45 Å, 4 U at 2.82–3.25 Å, 6 Rh at 2.91 Å
Volume 88.0 Å³ per formula unit, formation energy -0.505 eV/atom

BeSmCu4
Space group P-6m2 (No. 187), 6 atoms in the conventional cell
Cell: a = 5.106 Å, c = 3.852 Å
Sm ×1; neighbours 15 Cu at 2.95–3.20 Å, 3 Be at 2.95 Å, 2 Sm at 3.85 Å
Be ×1; neighbours 6 Cu at 2.40 Å, 3 Sm at 2.95 Å
Cu ×1; neighbours 6 Cu at 2.45 Å, 3 Sm at 2.95 Å
Cu ×3; neighbours 2 Be at 2.40 Å, 6 Cu at 2.45–2.63 Å, 4 Sm at 3.20 Å
Volume 87.0 Å³ per formula unit, formation energy -0.121 eV/atom

* * *

Crystal structures (±0.05 eV/atom)

Li3HoSb2
Space group P-3m1 (No. 164), 6 atoms in the conventional cell
Cell: a = 4.488 Å, c = 7.094 Å
Li ×2 at 0.6667 0.3333 0.3516
Li ×1 at 0.0000 0.0000 0.5000
Ho ×1 at 0.0000 0.0000 0.0000
Sb ×2 at 0.6667 0.3333 0.7537
Volume 123.7 Å³ per formula unit, formation energy -0.958 eV/atom

Ca3Cr2N4
Space group C2/c (No. 15), 36 atoms in the conventional cell
Cell: a = 10.673 Å, b = 8.340 Å, c = 5.386 Å, β = 91.93 °
Ca ×8 at 0.6171 0.3657 0.5410
Ca ×4 at 0.5000 0.1014 0.2500
Cr ×8 at 0.2953 0.8763 0.0857
N ×8 at 0.6199 0.3250 0.0265
N ×8 at 0.3386 0.9267 0.4212
Volume 119.8 Å³ per formula unit, formation energy -0.729 eV/atom

ErAlO3
Space group Pnma (No. 62), 20 atoms in the conventional cell
Cell: a = 5.312 Å, b = 7.320 Å, c = 5.135 Å
Er ×4 at 0.4433 0.7500 0.0134
Al ×4 at 0.0000 0.0000 0.0000
O ×4 at 0.9762 0.2500 0.0873
O ×8 at 0.7041 0.5458 0.2032
Volume 49.9 Å³ per formula unit, formation energy -3.770 eV/atom

Mg4Si3
Space group P1 (No. 1), 14 atoms in the conventional cell
Cell: a = 6.765 Å, b = 6.807 Å, c = 7.362 Å, α = 66.29 °, β = 64.97 °, γ = 77.06 °
Mg ×1 at 0.3191 0.1778 0.5401
Mg ×1 at 0.1971 0.3612 0.9916
Mg ×1 at 0.5422 0.7929 0.8226
Mg ×1 at 0.8907 0.5109 0.5483
Mg ×1 at 0.2428 0.8403 0.3775
Mg ×1 at 0.6702 0.5243 0.2661
Mg ×1 at 0.6387 0.2598 0.0414
Mg ×1 at 0.0236 0.8510 0.0480
Si ×1 at 0.8839 0.1124 0.3063
Si ×1 at 0.5674 0.2326 0.7217
Si ×1 at 0.9390 0.6470 0.8225
Si ×1 at 0.2903 0.5382 0.2148
Si ×1 at 0.6286 0.8679 0.3914
Si ×1 at 0.9162 0.0337 0.6579
Volume 140.3 Å³ per formula unit, formation energy 0.005 eV/atom